Crystal structures (calculated, ±1.2 kcal/mol per atom)

Tm2RuGa
Space group Fm-3m (No. 225), 16 atoms in the conventional cell
Cell: a = 6.820 Å
Tm ×8 at 0.2500 0.2500 0.2500
Ga ×4 at 0.5000 0.0000 0.0000
Ru ×4 at 0.0000 0.0000 0.0000
Volume 79.3 Å³ per formula unit, formation energy -47 kcal/mol

AgAsSe3F6
Space group C2/m (No. 12), 44 atoms in the conventional cell
Cell: a = 9.234 Å, b = 15.405 Å, c = 5.244 Å, β = 92.77 °
Ag ×2 at 0.5000 0.0000 0.0000
Ag ×2 at 0.5000 0.5000 0.5000
As ×4 at 0.5000 0.3250 0.0000
Se ×4 at 0.2783 0.0000 0.3805
Se ×8 at 0.3906 0.8830 0.6035
F ×8 at 0.1115 0.9058 0.8841
F ×8 at 0.6012 0.3285 0.2838
F ×8 at 0.3907 0.2465 0.1184
Volume 186.3 Å³ per formula unit, formation energy -390 kcal/mol

Li3Ag3Sn2
Space group R3m (No. 160), 24 atoms in the conventional cell
Cell: a = 4.601 Å, c = 22.559 Å
Li ×3 at 0.6667 0.3333 0.5851
Li ×3 at 0.3333 0.6667 0.4147
Li ×3 at 0.3333 0.6667 0.5408
Ag ×3 at 0.0000 0.0000 0.3764
Ag ×3 at 0.3333 0.6667 0.6652
Ag ×3 at 0.0000 0.0000 0.5013
Sn ×3 at 0.0000 0.0000 0.6241
Sn ×3 at 0.6667 0.3333 0.4592
Volume 137.9 Å³ per formula unit, formation energy -51 kcal/mol

Ru2Ir2O5
Space group Pmm2 (No. 25), 9 atoms in the conventional cell
Cell: a = 3.028 Å, b = 9.391 Å, c = 3.929 Å
Ir ×2 at 0.5000 0.8368 0.6293
Ru ×1 at 0.0000 0.0000 0.0892
Ru ×1 at 0.0000 0.5000 0.7130
O ×2 at 0.0000 0.6960 0.5898
O ×1 at 0.5000 0.5000 0.0127
O ×2 at 0.5000 0.8601 0.1238
Volume 111.7 Å³ per formula unit, formation energy -58 kcal/mol